## Crystal structures (calculated, machine-learned potential, ±5 kJ/mol per atom)

### BaMg14Fe
Space group P-6m2 (No. 187), 16 atoms in the conventional cell
Cell: a = 6.526 Å, c = 10.429 Å
Ba ×1 at 0.6667 0.3333 0.5000; neighbours 12 Mg at 3.26–3.42 Å
Mg ×3 at 0.6557 0.8279 0.0000; neighbours 10 Mg at 3.03–3.37 Å, 2 Fe at 3.26 Å
Mg ×3 at 0.6832 0.8416 0.5000; neighbours 10 Mg at 3.10–3.42 Å, 2 Ba at 3.26 Å
Mg ×6 at 0.8316 0.1684 0.2245; neighbours 1 Fe at 2.99 Å, 10 Mg at 3.03–3.42 Å, 1 Ba at 3.42 Å
Mg ×2 at 0.3333 0.6667 0.2626; neighbours 12 Mg at 3.17–3.29 Å
Fe ×1 at 0.6667 0.3333 0.0000; neighbours 12 Mg at 2.99–3.26 Å
Volume 384.6 Å³ per formula unit, formation energy 243 kJ/mol
Same arrangement of atoms: SrMg14Ni, CaMg14Nb, KMg14Cd, Mg14CoCu

---

### Co2P5O16
Space group Pc (No. 7), 46 atoms in the conventional cell
Cell: a = 4.782 Å, b = 6.514 Å, c = 18.181 Å, β = 91.38 °
Co ×2 at 0.2429 0.3253 0.4070; neighbours 6 O at 1.84–1.89 Å
Co ×2 at 0.7578 0.6735 0.5927; neighbours 6 O at 1.82–1.89 Å
P ×2 at 0.7280 0.9500 0.8703; neighbours 4 O at 1.49–1.59 Å
P ×2 at 0.7571 0.6270 0.4257; neighbours 4 O at 1.50–1.60 Å
P ×2 at 0.0001 0.7453 0.7501; neighbours 4 O at 1.49–1.58 Å
P ×2 at 0.2448 0.3712 0.5743; neighbours 4 O at 1.51–1.61 Å
P ×2 at 0.2719 0.0513 0.1297; neighbours 4 O at 1.49–1.58 Å
O ×2 at 0.5683 0.4747 0.3871; neighbours 1 P at 1.50 Å, 1 Co at 1.88 Å
O ×2 at 0.9379 0.5609 0.0670; neighbours 1 P at 1.54 Å, 1 Co at 1.82 Å
O ×2 at 0.3544 0.2797 0.5046; neighbours 1 P at 1.51 Å, 1 Co at 1.86 Å
O ×2 at 0.2229 0.1856 0.6320; neighbours 2 P at 1.56–1.61 Å
O ×2 at 0.9259 0.1591 0.4216; neighbours 1 P at 1.49 Å, 1 Co at 1.89 Å
O ×2 at 0.2126 0.1032 0.2130; neighbours 2 P at 1.58 Å
O ×2 at 0.6432 0.7176 0.4959; neighbours 1 P at 1.52 Å, 1 Co at 1.85 Å
O ×2 at 0.1455 0.3803 0.3075; neighbours 1 P at 1.49 Å, 1 Co at 1.89 Å
O ×2 at 0.0739 0.1600 0.0781; neighbours 1 P at 1.49 Å, 1 Co at 1.88 Å
O ×2 at 0.7772 0.1865 0.8684; neighbours 2 P at 1.56–1.60 Å
O ×2 at 0.5787 0.0820 0.1180; neighbours 1 P at 1.50 Å, 1 Co at 1.87 Å
O ×2 at 0.4215 0.9192 0.8810; neighbours 1 P at 1.50 Å, 1 Co at 1.87 Å
O ×2 at 0.8523 0.3783 0.1923; neighbours 1 P at 1.49 Å, 1 Co at 1.89 Å
O ×2 at 0.7910 0.8996 0.7866; neighbours 2 P at 1.58–1.59 Å
O ×2 at 0.0610 0.4398 0.9344; neighbours 1 P at 1.52 Å, 1 Co at 1.84 Å
O ×2 at 0.4311 0.5255 0.6130; neighbours 1 P at 1.51 Å, 1 Co at 1.88 Å
Volume 283.1 Å³ per formula unit, formation energy -4543 kJ/mol

---

### Mg6CdTiO8
Space group P4/mmm (No. 123), 16 atoms in the conventional cell
Cell: a = 4.315 Å, c = 8.647 Å
Mg ×1 at 0.0000 0.0000 0.0000; neighbours 6 O at 2.16 Å
Mg ×1 at 0.0000 0.0000 0.5000; neighbours 6 O at 2.16 Å
Mg ×4 at 0.0000 0.5000 0.7526; neighbours 6 O at 2.14–2.18 Å
Ti ×1 at 0.5000 0.5000 0.0000; neighbours 6 O at 2.09–2.16 Å
Cd ×1 at 0.5000 0.5000 0.5000; neighbours 6 O at 2.16–2.24 Å
O ×2 at 0.5000 0.5000 0.7585; neighbours 1 Ti at 2.09 Å, 4 Mg at 2.16 Å, 1 Cd at 2.24 Å
O ×2 at 0.0000 0.0000 0.7499; neighbours 6 Mg at 2.16 Å
O ×2 at 0.0000 0.5000 0.0000; neighbours 4 Mg at 2.14–2.16 Å, 2 Ti at 2.16 Å
O ×2 at 0.0000 0.5000 0.5000; neighbours 2 Cd at 2.16 Å, 4 Mg at 2.16–2.18 Å
Volume 161.0 Å³ per formula unit, formation energy -4159 kJ/mol
Same arrangement of atoms: Mg6CdCuO8, Mg6NiNbO8, Mg6FeHfO8, Mg6CoFeO8